Polymorphs of Mn2O3 (calculated, from a machine-learned potential, ±0.8 kcal/mol)

1) P1, 58.9 Å³ per formula unit, energy above the lowest 38.3 kcal/mol; a = 9.459 Å, b = 10.232 Å, c = 11.723 Å, α = 111.8 °, β = 106.2 °, γ = 102.8 °
   Mn: 4 to 6 O at 1.76–2.68 Å, 0 to 2 Mn at 2.64–2.80 Å
   O: 2 to 5 Mn at 1.76–2.68 Å, 0 to 1 O at 1.44–1.49 Å

2) Pbca, 51.8 Å³ per formula unit, energy above the lowest 0.0 kcal/mol; a = 9.349 Å, b = 9.398 Å, c = 9.431 Å
   Mn: 6 O at 1.86–2.33 Å
   O: 4 Mn at 1.86–2.33 Å

3) C2/c, 50.8 Å³ per formula unit, energy above the lowest 4.6 kcal/mol; a = 8.832 Å, b = 5.022 Å, c = 5.761 Å, β = 127.4 °
   Mn: 6 O at 1.92–2.32 Å, 1 Mn at 2.76 Å
   O: 4 Mn at 1.92–2.32 Å